## Relaxed crystal structures (calculated, ±5 kJ/mol per atom)

MgPd2Ga
Space group Fm-3m (No. 225), 16 atoms in the conventional cell
Cell: a = 6.160 Å
Mg ×4 at 0.5000 0.0000 0.5000
Ga ×4 at 0.5000 0.0000 0.0000
Pd ×8 at 0.7500 0.7500 0.2500
Volume 58.4 Å³ per formula unit, formation energy -298 kJ/mol
Same arrangement of atoms: LiSc2Ir, CrTc2Al, Y2RuRh, ScPd2Si

MgPm2Ga
Space group Fm-3m (No. 225), 16 atoms in the conventional cell
Cell: a = 7.385 Å
Pm ×8 at 0.2500 0.2500 0.2500
Mg ×4 at 0.0000 0.0000 0.5000
Ga ×4 at 0.0000 0.0000 0.0000
Volume 100.7 Å³ per formula unit, formation energy -152 kJ/mol
Same arrangement of atoms: Sc2ZnHg, NaBa2In, Pm2ZnHg, Pr2AgHg

MgPt2Ga
Space group Cmmm (No. 65), 8 atoms in the conventional cell
Cell: a = 5.745 Å, b = 7.096 Å, c = 2.879 Å
Mg ×2 at 0.5000 0.0000 0.0000
Ga ×2 at 0.0000 0.0000 0.0000
Pt ×4 at 0.2500 0.7500 0.5000
Volume 58.7 Å³ per formula unit, formation energy -284 kJ/mol